## Reaction energies between solids at 0 K (calculated)

3 Ag2Se + Lu2Te3 ⟶ 3 Ag2Te + Lu2Se3
Formation energies (kcal/mol): Ag2Se -10; Lu2Te3 -182; Ag2Te -8; Lu2Se3 -244.
ΔE = 3×(-8) + 1×(-244) − 3×(-10) − 1×(-182) = -56 ± 10 kcal/mol

3 RbI + LuBr3 ⟶ 3 RbBr + LuI3
Formation energies (kcal/mol): RbI -79.7; LuBr3 -183.6; RbBr -92.9; LuI3 -133.3.
ΔE = 3×(-92.9) + 1×(-133.3) − 3×(-79.7) − 1×(-183.6) ≈ 11 ± 1.7 kcal/mol

3 Cs2Se + 2 GdCl3 ⟶ 6 CsCl + Gd2Se3
Formation energies (kcal/mol): Cs2Se -89; GdCl3 -243; CsCl -106; Gd2Se3 -250.
ΔE = 6×(-106) + 1×(-250) − 3×(-89) − 2×(-243) = -133 ± 12 kcal/mol

MgSe + ZnBr2 ⟶ MgBr2 + ZnSe
Formation energies (kcal/mol): MgSe -70; ZnBr2 -77; MgBr2 -122; ZnSe -43.
ΔE = 1×(-122) + 1×(-43) − 1×(-70) − 1×(-77) = -18 ± 3 kcal/mol

Cs2Te + ZnO ⟶ Cs2O + ZnTe
Formation energies (kcal/mol): Cs2Te -85; ZnO -84; Cs2O -81; ZnTe -28.
ΔE = 1×(-81) + 1×(-28) − 1×(-85) − 1×(-84) = 60 ± 3 kcal/mol

2 Ag2S + ZrTe2 ⟶ 2 Ag2Te + ZrS2
Formation energies (kcal/mol): Ag2S -7.1; ZrTe2 -71.0; Ag2Te -7.9; ZrS2 -120.6.
ΔE = 2×(-7.9) + 1×(-120.6) − 2×(-7.1) − 1×(-71.0) ≈ -51 ± 6 kcal/mol

2 Li3N + 3 SrBr2 ⟶ 6 LiBr + Sr3N2
Formation energies (kcal/mol): Li3N -40.1; SrBr2 -169.7; LiBr -82.4; Sr3N2 -68.3.
ΔE = 6×(-82.4) + 1×(-68.3) − 2×(-40.1) − 3×(-169.7) ≈ 27 ± 13 kcal/mol

Y2Te3 + Nd2Se3 ⟶ Y2Se3 + Nd2Te3
Formation energies (kcal/mol): Y2Te3 -194; Nd2Se3 -254; Y2Se3 -253; Nd2Te3 -199.
ΔE = 1×(-253) + 1×(-199) − 1×(-194) − 1×(-254) = -4 ± 7 kcal/mol

2 Ag2S + ZrF4 ⟶ 4 AgF + ZrS2
Formation energies (kcal/mol): Ag2S -7.1; ZrF4 -458.6; AgF -48.8; ZrS2 -120.6.
ΔE = 4×(-48.8) + 1×(-120.6) − 2×(-7.1) − 1×(-458.6) ≈ 157 ± 6 kcal/mol

La2S3 + 2 LuN ⟶ 2 LaN + Lu2S3
Formation energies (kcal/mol): La2S3 -287.1; LuN -92.4; LaN -65.1; Lu2S3 -269.6.
ΔE = 2×(-65.1) + 1×(-269.6) − 1×(-287.1) − 2×(-92.4) ≈ 72 ± 7 kcal/mol

## Polymorphs of Ag3NSe3O3 (±1.5 kcal/mol)

1) P1, 171.7 Å³ per formula unit, relative energy 91.4 kcal/mol; a = 5.902 Å, b = 6.235 Å, c = 9.571 Å, α = 101.2 °, β = 93.4 °, γ = 94.7 °
   Ag: 1 to 2 O at 2.35–2.72 Å, 2 to 4 Se at 2.53–2.89 Å
   Se: 1 N at 1.88–1.93 Å, 2 to 4 Ag at 2.53–2.89 Å, 0 to 2 Se at 2.46–2.83 Å
   N: 3 Se at 1.88–1.93 Å
   O: 1 to 2 O at 1.31–1.43 Å, 0 to 4 Ag at 2.35–2.72 Å

2) Cc, 173.4 Å³ per formula unit, relative energy 0.0 kcal/mol; a = 8.094 Å, b = 10.437 Å, c = 8.701 Å, β = 109.3 °
   Ag: 1 to 2 O at 2.34–2.51 Å, 2 to 3 Se at 2.56–2.91 Å
   Se: 0 to 3 O at 1.66–1.84 Å, 0 to 1 N at 1.93 Å, 0 to 4 Ag at 2.56–2.91 Å
   N: 1 O at 1.44 Å, 2 Se at 1.93 Å
   O: 1 Se at 1.66–1.84 Å, 0 to 2 Ag at 2.34–2.51 Å, 0 to 1 N at 1.44 Å

## Lowest-energy products of mixtures of solids, 0 K

Ag2Se + MnSe: no products of lower energy found
EuF3 + Zn: no products of lower energy found
YF3 + Cd: no products of lower energy found
TlI3 + BaI2: no products of lower energy found

## Bond lengths by coordination number

| bond | neighbours | average length, median (Å) | average length, middle 80% (Å) | crystals | example |
| --- | --- | --- | --- | --- | --- |
| Ag–Se | 2 | 2.51 | 2.45–2.77 | 5 | Ag7PSe6 |
| Ag–Se | 3 | 2.63 | 2.54–2.72 | 29 | Ag3AsSe3 |
| Ag–Se | 4 | 2.67 | 2.60–2.78 | 121 | Na5AgGe2Se7 |
| Ag–Se | 5 | 2.85 | 2.83–2.89 | 10 | Ag2Pr4Se7 |
| Ag–Se | 6 | 2.88 | 2.80–2.99 | 36 | AgCrP2Se6 |
| Ag–Se | 8 | 3.08 | 3.04–3.13 | 6 | AgGd5Se8 |

| bond | neighbours | average length, median (Å) | average length, middle 80% (Å) | crystals | example |
| --- | --- | --- | --- | --- | --- |
| Ag(I)–Se | 3 | 2.68 | 2.63–2.74 | 9 | Ag2La4Se7 |
| Ag(I)–Se | 4 | 2.74 | 2.61–2.82 | 26 | Ag2Se |
| Ag(I)–Se | 5 | 2.85 | 2.83–2.89 | 4 | Ag2La4Se7 |
| Ag(I)–Se | 6 | 2.96 | 2.85–2.98 | 5 | AgScSe2 |

## Lowest-energy products of mixtures of solids, 0 K

Ag2Se + Er2Se3 -> 2 AgErSe2   -5 ± 6 kcal/mol
ReF7 + NaF: no products of lower energy found
CoCl2 + Ca -> Co + CaCl2   -116 ± 1.8 kcal/mol
2 Co2S3 + 3 Zr -> 4 Co + 3 ZrS2   -242 ± 10 kcal/mol